## Bi2GeO5 polymorphs (calculated, ±7 meV/atom)

A) Pnma, 117.2 Å³ per formula unit, energy above the lowest 51 meV/atom
   Ge: 5 O at 1.74–1.98 Å
   Bi: 7 O at 2.18–2.85 Å
   Bi: 6 O at 2.09–2.82 Å
   O: 2 Ge at 1.98 Å, 2 Bi at 2.30–2.82 Å
   O: 1 Ge at 1.74 Å, 2 Bi at 2.44 Å
   O: 1 Ge at 1.79 Å, 2 Bi at 2.27 Å
   O: 1 Ge at 1.78 Å, 3 Bi at 2.34–2.85 Å
   O: 4 Bi at 2.09–2.69 Å

B) Cmc2_1, 114.6 Å³ per formula unit, energy above the lowest 0 meV/atom
   Ge: 4 O at 1.73–1.79 Å
   Bi: 6 O at 2.14–2.58 Å
   O: 4 Bi at 2.14–2.58 Å
   O: 1 Ge at 1.73 Å, 2 Bi at 2.43–2.48 Å
   O: 2 Ge at 1.78 Å

## BiGe2O6 polymorphs (±1.4 kcal/mol)

A) C2, 127.1 Å³ per formula unit, energy above the lowest 5.6 kcal/mol; a = 10.111 Å, b = 9.486 Å, c = 5.629 Å, β = 109.7 °
   Ge: 4 O at 1.70–1.78 Å
   Bi: 6 O at 2.06–2.50 Å
   O: 1 to 2 Ge at 1.70–1.78 Å, 0 to 2 Bi at 2.06–2.50 Å

B) P-1, 127.0 Å³ per formula unit, energy above the lowest 0.0 kcal/mol; a = 5.592 Å, b = 9.646 Å, c = 9.673 Å, α = 87.4 °, β = 87.2 °, γ = 77.2 °
   Ge: 4 O at 1.71–1.78 Å
   Bi: 6 O at 2.04–2.77 Å
   O: 1 to 2 Ge at 1.71–1.78 Å, 0 to 2 Bi at 2.04–2.77 Å

## KMg14BiO16 polymorphs (±7 meV/atom)

A) Pmmm, 332.2 Å³ per formula unit, energy above the lowest 20 meV/atom
   K: 6 O at 2.20–2.38 Å
   Mg: 6 O at 1.92–2.35 Å
   Bi: 6 O at 2.17–2.32 Å
   O: 4 to 6 Mg at 1.92–2.35 Å, 0 to 2 K at 2.20–2.38 Å, 0 to 2 Bi at 2.17–2.32 Å
B) P4/mmm, 329.3 Å³ per formula unit, energy above the lowest 0 meV/atom
   K: 6 O at 2.20–2.36 Å
   Mg: 6 O at 1.96–2.30 Å
   Bi: 6 O at 2.20–2.28 Å
   O: 4 to 6 Mg at 1.96–2.30 Å, 0 to 2 K at 2.20–2.36 Å, 0 to 2 Bi at 2.20–2.28 Å

## Crystal structures (±0.05 eV/atom)

### KBi
Space group P2_1/c (No. 14), 32 atoms in the conventional cell
Cell: a = 14.149 Å, b = 7.190 Å, c = 13.309 Å, β = 113.12 °
K ×4 at 0.3505 0.1396 0.5526
K ×4 at 0.1515 0.4297 0.6897
K ×4 at 0.8929 0.1979 0.5391
K ×4 at 0.6201 0.3842 0.6514
Bi ×4 at 0.0835 0.2021 0.8926
Bi ×4 at 0.8907 0.4351 0.7760
Bi ×4 at 0.6133 0.1325 0.8791
Bi ×4 at 0.5794 0.8759 0.6848
Volume 77.8 Å³ per formula unit, formation energy -0.446 eV/atom

### CdAl2O4
Space group Fd-3m (No. 227), 56 atoms in the conventional cell, origin choice 2
Cell: a = 8.338 Å
Al ×16 at 0.5000 0.2500 0.2500
Cd ×8 at 0.8750 0.8750 0.8750
O ×32 at 0.7301 0.0199 0.0199
Volume 72.5 Å³ per formula unit, formation energy -2.850 eV/atom

### Mg2NiH4
Space group C2/c (No. 15), 56 atoms in the conventional cell
Cell: a = 14.220 Å, b = 6.332 Å, c = 6.416 Å, β = 113.37 °
Mg ×8 at 0.2353 0.9870 0.4169
Mg ×4 at 0.5000 0.5296 0.2500
Mg ×4 at 0.0000 0.5299 0.2500
Ni ×8 at 0.3797 0.7300 0.4203
H ×8 at 0.2885 0.8021 0.1962
H ×8 at 0.3606 0.8210 0.6249
H ×8 at 0.4891 0.7948 0.4431
H ×8 at 0.3767 0.4859 0.4287
Volume 66.3 Å³ per formula unit, formation energy -0.272 eV/atom

### La5FeRe3O16
Space group P-1 (No. 2), 25 atoms in the conventional cell
Cell: a = 5.612 Å, b = 5.616 Å, c = 10.162 Å, α = 93.27 °, β = 93.84 °, γ = 90.43 °
La ×1 at 0.0000 0.0000 0.5000
La ×2 at 0.9772 0.4859 0.8015
La ×2 at 0.4965 0.9674 0.7955
Fe ×1 at 0.5000 0.5000 0.0000
Re ×1 at 0.0000 0.0000 0.0000
Re ×2 at 0.5557 0.5560 0.3951
O ×2 at 0.6945 0.6895 0.5654
O ×2 at 0.7777 0.7758 0.3249
O ×2 at 0.4560 0.4587 0.1998
O ×2 at 0.0721 0.0750 0.1860
O ×2 at 0.7671 0.2971 0.3653
O ×2 at 0.3016 0.7739 0.3653
O ×2 at 0.1950 0.6988 0.0034
O ×2 at 0.2864 0.1843 0.9658
Volume 319.0 Å³ per formula unit, formation energy -2.771 eV/atom

### AlTi2O4
Space group I4_1/a (No. 88), 28 atoms in the conventional cell, origin choice 2
Cell: a = 5.377 Å, c = 10.238 Å
Ti ×8 at 0.5000 0.0000 0.0000
Al ×4 at 0.0000 0.7500 0.8750
O ×16 at 0.1858 0.4690 0.9057
Volume 74.0 Å³ per formula unit, formation energy -2.705 eV/atom

### MnV2O4
Space group Fd-3m (No. 227), 56 atoms in the conventional cell, origin choice 2
Cell: a = 8.496 Å
Mn ×8 at 0.8750 0.3750 0.3750
V ×16 at 0.7500 0.7500 0.5000
O ×32 at 0.7373 0.0127 0.0127
Volume 76.7 Å³ per formula unit, formation energy -2.463 eV/atom

### Ba2MgNdRuO6
Space group P1 (No. 1), 11 atoms in the conventional cell
Cell: a = 5.889 Å, b = 5.964 Å, c = 6.056 Å, α = 89.88 °, β = 69.00 °, γ = 61.34 °
Ba ×1 at 0.5944 0.2168 0.6218
Ba ×1 at 0.4879 0.7874 0.2564
Nd ×1 at 0.0107 0.0040 0.9804
Mg ×1 at 0.1562 0.4569 0.1237
Ru ×1 at 0.9300 0.5238 0.5984
O ×1 at 0.9034 0.3392 0.2921
O ×1 at 0.1028 0.1770 0.6531
O ×1 at 0.5389 0.2182 0.0863
O ×1 at 0.5186 0.7456 0.7753
O ×1 at 0.9859 0.7786 0.3486
O ×1 at 0.0315 0.6224 0.8707
Volume 170.4 Å³ per formula unit, formation energy -2.476 eV/atom

### MgNi3P4O14
Space group P2_1/c (No. 14), 44 atoms in the conventional cell
Cell: a = 7.137 Å, b = 7.292 Å, c = 9.473 Å, β = 113.22 °
Mg ×2 at 0.5000 0.0000 0.5000
Ni ×4 at 0.8185 0.1293 0.9798
Ni ×2 at 0.0000 0.0000 0.5000
P ×4 at 0.4139 0.9092 0.8019
P ×4 at 0.1344 0.2034 0.8143
O ×4 at 0.1967 0.3828 0.9009
O ×4 at 0.7185 0.3766 0.8699
O ×4 at 0.3780 0.7643 0.9029
O ×4 at 0.3410 0.1001 0.8435
O ×4 at 0.6287 0.5492 0.3236
O ×4 at 0.9720 0.7873 0.3591
O ×4 at 0.0234 0.4188 0.3853
Volume 226.5 Å³ per formula unit, formation energy -2.293 eV/atom